Crystal structures (computed, machine-learned potential, ±0.05 eV per atom)

ZnNiAsO5
Space group Pnma (No. 62), 32 atoms in the conventional cell
Cell: a = 7.719 Å, b = 5.947 Å, c = 8.031 Å
Zn ×4 at 0.5171 0.7500 0.8119; neighbours 4 O at 1.87–2.04 Å
Ni ×4 at 0.5000 0.5000 0.5000; neighbours 6 O at 1.87–2.02 Å
As ×4 at 0.1555 0.2500 0.6820; neighbours 4 O at 1.66–1.69 Å
O ×4 at 0.3527 0.2500 0.5940; neighbours 1 As at 1.68 Å, 2 Ni at 2.02 Å
O ×4 at 0.9945 0.2500 0.5447; neighbours 1 As at 1.66 Å, 1 Zn at 1.87 Å
O ×8 at 0.1429 0.0128 0.7979; neighbours 1 As at 1.69 Å, 1 Ni at 1.96 Å, 1 Zn at 2.04 Å
O ×4 at 0.3912 0.7500 0.5961; neighbours 2 Ni at 1.87 Å, 1 Zn at 1.99 Å
Volume 92.2 Å³ per formula unit, formation energy -11.22 eV per formula unit

MgHfN2
Space group I4_1/amd (No. 141), 16 atoms in the conventional cell, origin choice 2
Cell: a = 4.417 Å, c = 9.119 Å
Hf ×4 at 0.5000 0.2500 0.6250; neighbours 6 N at 2.19–2.21 Å
Mg ×4 at 0.5000 0.7500 0.8750; neighbours 6 N at 2.21–2.37 Å
N ×8 at 0.5000 0.7500 0.6149; neighbours 3 Hf at 2.19–2.21 Å, 3 Mg at 2.21–2.37 Å
Volume 44.5 Å³ per formula unit, formation energy -6.47 eV per formula unit

MgV4O4F8
Space group P1 (No. 1), 17 atoms in the conventional cell
Cell: a = 5.065 Å, b = 5.076 Å, c = 9.337 Å, α = 75.32 °, β = 75.62 °, γ = 61.88 °
Mg ×1 at 0.8332 0.8741 0.4491; neighbours 2 O at 1.96–2.06 Å, 4 F at 1.97–2.14 Å
V ×1 at 0.0026 0.9955 0.9974; neighbours 4 F at 1.89–1.94 Å, 2 O at 1.99 Å
V ×1 at 0.2795 0.2907 0.2353; neighbours 2 O at 1.63–1.84 Å, 4 F at 1.94–2.21 Å
V ×1 at 0.4970 0.5016 0.5010; neighbours 2 O at 1.86–1.93 Å, 4 F at 1.95–2.09 Å
V ×1 at 0.7274 0.7000 0.7639; neighbours 2 O at 1.63–1.84 Å, 4 F at 1.93–2.21 Å
O ×1 at 0.2421 0.6033 0.1207; neighbours 2 V at 1.63–2.00 Å
O ×1 at 0.5446 0.7341 0.6088; neighbours 2 V at 1.84–1.86 Å, 1 Mg at 2.06 Å
O ×1 at 0.5088 0.2544 0.3710; neighbours 2 V at 1.84–1.93 Å, 1 Mg at 1.96 Å
O ×1 at 0.7642 0.3826 0.8733; neighbours 2 V at 1.63–1.99 Å
F ×1 at 0.2253 0.8911 0.3730; neighbours 1 Mg at 1.97 Å, 2 V at 2.07–2.21 Å
F ×1 at 0.3661 0.9854 0.8690; neighbours 2 V at 1.92–1.93 Å
F ×1 at 0.1032 0.5416 0.6124; neighbours 2 V at 1.95–2.02 Å, 1 Mg at 2.14 Å
F ×1 at 0.0342 0.2099 0.1275; neighbours 2 V at 1.90–2.01 Å
F ×1 at 0.9667 0.7806 0.8709; neighbours 2 V at 1.89–1.98 Å
F ×1 at 0.8892 0.5181 0.3690; neighbours 1 Mg at 2.00 Å, 2 V at 2.04–2.09 Å
F ×1 at 0.6385 0.0016 0.1288; neighbours 2 V at 1.94 Å
F ×1 at 0.7524 0.1041 0.6147; neighbours 2 V at 2.00–2.21 Å, 1 Mg at 2.02 Å
Volume 202.5 Å³ per formula unit, formation energy -50.03 eV per formula unit